Relaxed crystal structures (calculated, machine-learned potential, ±3 kJ/mol per atom)

### Fe5O7F3
Space group C2 (No. 5), 60 atoms in the conventional cell
Cell: a = 6.400 Å, b = 6.523 Å, c = 14.740 Å, β = 90.32 °
Fe ×4 at 0.9992 0.9997 0.1989; neighbours 4 O at 1.88–1.97 Å, 2 F at 2.01 Å
Fe ×4 at 0.0289 0.0123 0.4051; neighbours 4 O at 1.89–1.99 Å, 2 F at 2.03–2.12 Å
Fe ×2 at 0.5000 0.4827 0.0000; neighbours 4 O at 1.85–2.01 Å, 2 F at 2.01 Å
Fe ×4 at 0.4946 0.9703 0.2922; neighbours 4 O at 1.88–1.97 Å, 2 F at 2.06–2.11 Å
Fe ×2 at 0.5000 0.0103 0.5000; neighbours 4 O at 1.85–1.95 Å, 2 F at 2.07 Å
Fe ×4 at 0.4985 0.0232 0.9018; neighbours 5 O at 1.85–1.88 Å, 1 F at 2.10 Å
O ×2 at 0.5000 0.2979 0.5000; neighbours 3 Fe at 1.88–1.99 Å
O ×4 at 0.4999 0.3111 0.9001; neighbours 3 Fe at 1.85–1.91 Å
O ×4 at 0.6945 0.0009 0.1916; neighbours 3 Fe at 1.85–1.97 Å
O ×4 at 0.6766 0.9997 0.5997; neighbours 3 Fe at 1.85–1.95 Å
O ×4 at 0.6934 0.0005 0.8094; neighbours 3 Fe at 1.86–1.97 Å
O ×4 at 0.6871 0.0089 0.0001; neighbours 3 Fe at 1.88–2.01 Å
O ×4 at 0.5079 0.6824 0.2977; neighbours 3 Fe at 1.88–1.94 Å
O ×2 at 0.5000 0.7107 0.5000; neighbours 3 Fe at 1.92–1.95 Å
F ×4 at 0.5109 0.2927 0.2998; neighbours 3 Fe at 2.01–2.12 Å
F ×4 at 0.7123 0.9951 0.3947; neighbours 3 Fe at 2.03–2.07 Å
F ×4 at 0.5004 0.7021 0.0957; neighbours 3 Fe at 2.01–2.10 Å
Volume 153.8 Å³ per formula unit, formation energy -2505 kJ/mol

### Ni3B7BrO13
Space group Pca2_1 (No. 29), 96 atoms in the conventional cell
Cell: a = 8.489 Å, b = 8.473 Å, c = 12.002 Å
Ni ×4 at 0.5138 0.4724 0.4936; neighbours 4 O at 2.00–2.05 Å, 1 Br at 2.59 Å
Ni ×4 at 0.2430 0.7505 0.7686; neighbours 4 O at 2.00–2.04 Å, 1 Br at 2.59 Å
Ni ×4 at 0.5140 0.0275 0.4954; neighbours 4 O at 1.99–2.05 Å, 1 Br at 2.58 Å
B ×4 at 0.4523 0.2500 0.1467; neighbours 3 O at 1.37 Å
B ×4 at 0.9998 0.0014 0.7467; neighbours 4 O at 1.45–1.49 Å
B ×4 at 0.2536 0.0972 0.8264; neighbours 4 O at 1.44–1.55 Å
B ×4 at 0.5023 0.4969 0.2465; neighbours 4 O at 1.46–1.49 Å
B ×4 at 0.7479 0.5966 0.3257; neighbours 4 O at 1.44–1.55 Å
B ×4 at 0.2446 0.2537 0.4987; neighbours 4 O at 1.45–1.49 Å
B ×4 at 0.9056 0.7492 0.6734; neighbours 4 O at 1.44–1.54 Å
Br ×4 at 0.2785 0.7506 0.9833; neighbours 3 Ni at 2.58 Å
O ×4 at 0.1700 0.5278 0.2655; neighbours 2 B at 1.44–1.46 Å, 1 Ni at 2.03 Å
O ×4 at 0.3589 0.3293 0.5716; neighbours 2 B at 1.45 Å, 1 Ni at 2.02 Å
O ×4 at 0.4601 0.4113 0.1423; neighbours 2 B at 1.37–1.49 Å, 1 Ni at 2.05 Å
O ×4 at 0.9601 0.1698 0.7242; neighbours 2 B at 1.37–1.49 Å, 1 Ni at 2.03 Å
O ×4 at 0.0871 0.4400 0.8421; neighbours 2 B at 1.45 Å, 1 Ni at 2.03 Å
O ×4 at 0.6202 0.8313 0.5623; neighbours 2 B at 1.37–1.49 Å, 1 Ni at 2.05 Å
O ×4 at 0.2336 0.2498 0.2562; neighbours 3 B at 1.54 Å
O ×4 at 0.0506 0.0902 0.1506; neighbours 2 B at 1.44–1.45 Å, 1 Ni at 2.01 Å
O ×4 at 0.5327 0.3369 0.7271; neighbours 2 B at 1.45 Å, 1 Ni at 2.00 Å
O ×4 at 0.6753 0.8629 0.9295; neighbours 2 B at 1.44 Å, 1 Ni at 2.02 Å
O ×4 at 0.0862 0.0450 0.3461; neighbours 2 B at 1.45 Å, 1 Ni at 1.99 Å
O ×4 at 0.3327 0.9786 0.2651; neighbours 2 B at 1.44 Å, 1 Ni at 2.04 Å
O ×4 at 0.3304 0.3740 0.9306; neighbours 2 B at 1.45 Å, 1 Ni at 2.00 Å
Volume 215.8 Å³ per formula unit, formation energy -5407 kJ/mol

### CsBe2BO3F2
Space group R32 (No. 155), 27 atoms in the conventional cell
Cell: a = 4.447 Å, c = 21.078 Å
Cs ×3 at 0.0000 0.0000 0.0000; neighbours 6 F at 2.94 Å, 6 O at 3.84 Å
Be ×6 at 0.0000 0.0000 0.1929; neighbours 1 F at 1.53 Å, 3 O at 1.64 Å
B ×3 at 0.3333 0.6667 0.1667; neighbours 3 O at 1.37 Å
O ×9 at 0.0252 0.6667 0.1667; neighbours 1 B at 1.37 Å, 2 Be at 1.64 Å, 2 Cs at 3.84 Å
F ×6 at 0.0000 0.0000 0.2653; neighbours 1 Be at 1.53 Å, 3 Cs at 2.94 Å
Volume 120.3 Å³ per formula unit, formation energy -2742 kJ/mol


Relaxed crystal structures (±0.7 kcal/mol per atom)

### O2
Space group C2/m (No. 12), 4 atoms in the conventional cell
Cell: a = 5.481 Å, b = 3.252 Å, c = 4.665 Å, β = 125.51 °
O ×4 at 0.5785 0.0000 0.6589; neighbours 1 O at 1.21 Å
Volume 33.8 Å³ per formula unit, formation energy −3 kcal/mol

---

### LiVSi2O6
Space group P-1 (No. 2), 30 atoms in the conventional cell
Cell: a = 6.963 Å, b = 7.253 Å, c = 7.291 Å, α = 81.00 °, β = 61.76 °, γ = 78.85 °
Li ×2 at 0.6245 0.7602 0.7613; neighbours 4 O at 1.92–2.05 Å
Li ×1 at 0.5000 0.5000 0.5000; neighbours 4 O at 2.02–2.26 Å
V ×2 at 0.0472 0.7821 0.7497; neighbours 6 O at 1.88–2.15 Å
V ×1 at 0.0000 0.5000 0.5000; neighbours 6 O at 1.98–2.07 Å
Si ×2 at 0.7548 0.8261 0.2941; neighbours 4 O at 1.59–1.66 Å
Si ×2 at 0.3193 0.8393 0.2469; neighbours 4 O at 1.59–1.66 Å
Si ×2 at 0.7985 0.3882 0.9778; neighbours 4 O at 1.59–1.66 Å
O ×2 at 0.7775 0.9463 0.7765; neighbours 1 Si at 1.59 Å, 1 Li at 1.92 Å, 1 V at 1.96 Å
O ×2 at 0.2318 0.9686 0.6665; neighbours 1 Si at 1.59 Å, 1 V at 1.88 Å
O ×2 at 0.5497 0.8217 0.2513; neighbours 2 Si at 1.60 Å
O ×2 at 0.9743 0.7637 0.0728; neighbours 2 Si at 1.66 Å, 1 V at 2.15 Å
O ×2 at 0.7488 0.6706 0.4806; neighbours 1 Si at 1.61 Å, 2 Li at 1.97–2.26 Å, 1 V at 1.99 Å
O ×2 at 0.8569 0.5660 0.8070; neighbours 1 Si at 1.61 Å, 1 Li at 2.05 Å, 2 V at 2.07–2.11 Å
O ×2 at 0.1542 0.7195 0.4503; neighbours 1 Si at 1.63 Å, 2 V at 1.98–2.04 Å
O ×2 at 0.2765 0.5846 0.7840; neighbours 1 Si at 1.59 Å, 1 V at 2.01 Å, 1 Li at 2.02 Å
O ×2 at 0.3722 0.7223 0.0454; neighbours 2 Si at 1.64–1.66 Å, 1 Li at 2.00 Å
Volume 105.8 Å³ per formula unit, formation energy −672 kcal/mol

---

### In4N2S3
Space group C2/m (No. 12), 18 atoms in the conventional cell
Cell: a = 12.465 Å, b = 3.697 Å, c = 9.495 Å, β = 129.05 °
In ×4 at 0.7791 0.0000 0.6536; neighbours 3 N at 2.16–2.20 Å, 3 S at 2.64–2.92 Å
In ×4 at 0.4209 0.0000 0.1351; neighbours 1 N at 2.10 Å, 5 S at 2.60–2.76 Å
S ×2 at 0.5000 0.5000 0.0000; neighbours 6 In at 2.64–2.76 Å
S ×4 at 0.6894 0.5000 0.7995; neighbours 5 In at 2.60–2.92 Å
N ×4 at 0.6324 0.0000 0.3612; neighbours 4 In at 2.10–2.20 Å
Volume 169.9 Å³ per formula unit, formation energy −55 kcal/mol

---

### KSb2F7
Space group P2_1/c (No. 14), 40 atoms in the conventional cell
Cell: a = 10.288 Å, b = 7.566 Å, c = 8.467 Å, β = 101.26 °
K ×4 at 0.5728 0.6613 0.3311; neighbours 10 F at 2.61–3.25 Å
Sb ×4 at 0.7505 0.3192 0.9863; neighbours 3 F at 1.93–1.97 Å
Sb ×4 at 0.9005 0.6732 0.6564; neighbours 4 F at 1.91–2.08 Å
F ×4 at 0.8807 0.5803 0.0465; neighbours 1 Sb at 2.08 Å
F ×4 at 0.8750 0.9011 0.9330; neighbours 1 Sb at 1.94 Å, 1 K at 3.10 Å
F ×4 at 0.7135 0.7922 0.1344; neighbours 1 Sb at 1.91 Å, 2 K at 2.61–2.71 Å
F ×4 at 0.6987 0.1134 0.6848; neighbours 1 Sb at 1.93 Å, 2 K at 2.86–3.25 Å
F ×4 at 0.8446 0.4170 0.6879; neighbours 1 Sb at 2.05 Å
F ×4 at 0.5940 0.3361 0.4585; neighbours 1 Sb at 1.97 Å, 3 K at 2.68–3.01 Å
F ×4 at 0.6243 0.0095 0.3768; neighbours 1 Sb at 1.94 Å, 2 K at 2.67–2.70 Å
Volume 161.6 Å³ per formula unit, formation energy −599 kcal/mol

---

### K2TiCl6
Space group Fm-3m (No. 225), 36 atoms in the conventional cell
Cell: a = 9.661 Å
K ×8 at 0.7500 0.2500 0.2500; neighbours 12 Cl at 3.42 Å
Ti ×4 at 0.5000 0.0000 0.0000; neighbours 6 Cl at 2.33 Å
Cl ×24 at 0.0000 0.2588 0.0000; neighbours 1 Ti at 2.33 Å, 4 K at 3.42 Å
Volume 225.4 Å³ per formula unit, formation energy −422 kcal/mol
Same arrangement of atoms: Rb2TcCl6, K2VCl6, Rb2SbCl6, Cs2TeBr6

---

### CaSnS3
Space group Amm2 (No. 38), 10 atoms in the conventional cell
Cell: a = 5.416 Å, b = 8.272 Å, c = 5.535 Å
Ca ×2 at 0.0000 0.0000 0.8055; neighbours 6 S at 2.77–2.92 Å
Sn ×2 at 0.5000 0.0000 0.3266; neighbours 8 S at 2.68–3.27 Å
S ×2 at 0.0000 0.0000 0.3059; neighbours 2 Sn at 2.71 Å, 2 Ca at 2.77 Å
S ×4 at 0.5000 0.8694 0.7695; neighbours 1 S at 2.16 Å, 3 Sn at 2.68–3.27 Å, 2 Ca at 2.92 Å
Volume 124.0 Å³ per formula unit, formation energy −106 kcal/mol